Polymorphs of LiBiP4O12 (calculated, from a machine-learned potential, ±12 kJ/mol)

A) C222_1, 258.3 Å³ per formula unit, relative energy 109.6 kJ/mol
   Li: 3 O at 1.89–2.00 Å
   Bi: 7 O at 2.23–2.52 Å
   P: 4 O at 1.47–1.60 Å
   O: 1 to 2 P at 1.47–1.60 Å, 0 to 1 Bi at 2.23–2.52 Å, 0 to 1 Li at 1.89–2.00 Å

B) C2/c, 222.7 Å³ per formula unit, relative energy 0.0 kJ/mol
   Li: 4 O at 1.92–1.95 Å
   Bi: 8 O at 2.34–2.66 Å
   P: 4 O at 1.48–1.60 Å
   O: 1 to 2 P at 1.48–1.60 Å, 0 to 1 Bi at 2.34–2.66 Å, 0 to 1 Li at 1.92–1.95 Å

C) P2_1, 265.1 Å³ per formula unit, relative energy 106.3 kJ/mol
   Li: 4 O at 1.83–2.05 Å
   Bi: 7 O at 2.26–2.59 Å
   P: 4 O at 1.47–1.61 Å
   O: 1 to 2 P at 1.47–1.61 Å, 0 to 1 Bi at 2.26–2.59 Å, 0 to 1 Li at 1.83–2.05 Å